MgZn2Bi3O8 polymorphs (computed, from a machine-learned potential, ±2 kcal/mol)

1) P1, 194.6 Å³ per formula unit, relative energy 30.5 kcal/mol; a = 5.853 Å, b = 6.268 Å, c = 6.453 Å, α = 64.2 °, β = 69.0 °, γ = 70.7 °
   Mg: 6 O at 1.99–2.26 Å
   Zn: 4 O at 1.88–2.06 Å
   Bi: 5 to 6 O at 2.12–2.74 Å
   O: 1 Zn at 1.88–2.06 Å, 1 to 3 Bi at 2.12–2.74 Å, 0 to 1 Mg at 1.99–2.26 Å
2) P-1, 201.0 Å³ per formula unit, relative energy 0.0 kcal/mol; a = 5.263 Å, b = 6.357 Å, c = 6.636 Å, α = 101.1 °, β = 112.0 °, γ = 91.2 °
   Mg: 6 O at 2.05–2.27 Å
   Zn: 4 O at 1.90–2.03 Å
   Bi: 5 to 6 O at 2.06–2.77 Å
   O: 1 Zn at 1.90–2.03 Å, 2 Bi at 2.06–2.77 Å, 0 to 1 Mg at 2.05–2.27 Å
3) P1, 204.5 Å³ per formula unit, relative energy 17.9 kcal/mol; a = 5.328 Å, b = 5.421 Å, c = 7.577 Å, α = 86.6 °, β = 69.8 °, γ = 84.9 °
   Mg: 6 O at 2.04–2.16 Å
   Zn: 4 O at 1.90–2.10 Å
   Bi: 3 to 5 O at 2.03–2.59 Å
   O: 0 to 2 Zn at 1.90–2.10 Å, 1 to 2 Bi at 2.03–2.59 Å, 0 to 1 Mg at 2.04–2.16 Å


MgZn2Bi6Ru8O27 polymorphs (±30 kJ/mol)

A) P1, 537.7 Å³ per formula unit, energy above the lowest 112.1 kJ/mol
   Mg: 6 O at 2.03–2.34 Å
   Zn: 4 O at 2.01–2.16 Å
   Bi: 5 to 8 O at 2.11–2.92 Å
   Ru: 6 O at 1.93–2.14 Å
   O: 0 to 2 Ru at 1.93–2.14 Å, 0 to 4 Bi at 2.11–2.92 Å, 0 to 2 Zn at 2.01–2.16 Å, 0 to 1 Mg at 2.03–2.34 Å
B) P1, 536.5 Å³ per formula unit, energy above the lowest 0.0 kJ/mol
   Mg: 5 O at 1.97–2.12 Å
   Zn: 4 O at 2.00–2.07 Å
   Bi: 6 to 8 O at 2.13–2.91 Å
   Ru: 6 O at 1.91–2.20 Å
   O: 0 to 2 Ru at 1.91–2.20 Å, 0 to 1 Mg at 1.97–2.12 Å, 0 to 4 Bi at 2.13–2.91 Å, 0 to 2 Zn at 2.00–2.07 Å